Crystal structures (computed, ±0.7 kcal/mol per atom)

Xe2AsO4F9
Space group P2_1/c (No. 14), 64 atoms in the conventional cell
Cell: a = 10.355 Å, b = 5.264 Å, c = 18.215 Å, β = 100.08 °
As ×4 at 0.5127 0.6513 0.6247
Xe ×4 at 0.7824 0.6178 0.9326
Xe ×4 at 0.8185 0.3286 0.1603
O ×4 at 0.9449 0.3601 0.6402
O ×4 at 0.9111 0.0848 0.4243
O ×4 at 0.8529 0.6075 0.4739
O ×4 at 0.1125 0.1196 0.3110
F ×4 at 0.4358 0.1191 0.0829
F ×4 at 0.7768 0.4563 0.0465
F ×4 at 0.3678 0.7447 0.6515
F ×4 at 0.3435 0.0600 0.9049
F ×4 at 0.4090 0.4203 0.8346
F ×4 at 0.5592 0.0150 0.2049
F ×4 at 0.7584 0.7402 0.8342
F ×4 at 0.5345 0.1845 0.4565
F ×4 at 0.8268 0.2023 0.2580
Volume 244.4 Å³ per formula unit, formation energy -255 kcal/mol

NaVSiCO7
Space group P1 (No. 1), 22 atoms in the conventional cell
Cell: a = 5.232 Å, b = 6.316 Å, c = 8.542 Å, α = 88.00 °, β = 89.49 °, γ = 87.44 °
Na ×1 at 0.8257 0.5296 0.1733
Na ×1 at 0.1215 0.0226 0.8659
V ×1 at 0.2360 0.2384 0.3425
V ×1 at 0.7790 0.7164 0.6588
Si ×1 at 0.2811 0.7306 0.4300
Si ×1 at 0.7412 0.2381 0.5673
C ×1 at 0.3796 0.2507 0.0718
C ×1 at 0.6082 0.7692 0.9203
O ×1 at 0.5331 0.7795 0.0556
O ×1 at 0.1374 0.2468 0.1208
O ×1 at 0.5298 0.2493 0.1938
O ×1 at 0.2065 0.9636 0.3499
O ×1 at 0.2433 0.5506 0.3101
O ×1 at 0.9204 0.2987 0.4163
O ×1 at 0.5740 0.7445 0.4936
O ×1 at 0.4470 0.2410 0.5002
O ×1 at 0.0887 0.6980 0.5803
O ×1 at 0.8297 0.0271 0.6584
O ×1 at 0.7484 0.4414 0.6810
O ×1 at 0.4716 0.7925 0.7941
O ×1 at 0.8529 0.7259 0.8813
O ×1 at 0.4450 0.2498 0.9348
Volume 140.9 Å³ per formula unit, formation energy -560 kcal/mol

Crystal structures (±0.05 eV/atom)

Tm5Ir4Ge10
Space group P4/mbm (No. 127), 38 atoms in the conventional cell
Cell: a = 12.801 Å, c = 4.266 Å
Tm ×2; neighbours 12 Ge at 2.91–3.31 Å, 4 Ir at 3.16 Å, 2 Tm at 4.27 Å
Tm ×4; neighbours 8 Ge at 2.87–3.07 Å, 4 Ir at 3.08 Å, 5 Tm at 3.77–4.27 Å
Tm ×4; neighbours 10 Ge at 3.22–3.33 Å, 4 Ir at 3.27 Å, 6 Tm at 3.77–4.27 Å
Ge ×4; neighbours 1 Ge at 2.42 Å, 2 Ir at 2.47 Å, 6 Tm at 2.87–3.22 Å
Ge ×8; neighbours 2 Ir at 2.43–2.53 Å, 1 Ge at 2.46 Å, 5 Tm at 3.00–3.31 Å
Ge ×8; neighbours 2 Ir at 2.44 Å, 2 Ge at 2.80 Å, 4 Tm at 2.91–3.33 Å
Ir ×8; neighbours 5 Ge at 2.43–2.53 Å, 5 Tm at 3.08–3.27 Å
Volume 349.5 Å³ per formula unit, formation energy -0.825 eV/atom

TiCuTlTe3
Space group P2_1/m (No. 11), 12 atoms in the conventional cell
Cell: a = 8.364 Å, b = 3.939 Å, c = 10.356 Å, β = 111.98 °
Ti ×2; neighbours 6 Te at 2.68–2.84 Å, 2 Cu at 3.04 Å, 2 Ti at 3.94 Å
Tl ×2; neighbours 6 Te at 3.29–3.48 Å
Cu ×2; neighbours 4 Te at 2.59–2.66 Å, 2 Cu at 2.84 Å, 2 Ti at 3.04 Å
Te ×2; neighbours 1 Cu at 2.59 Å, 2 Ti at 2.76 Å, 2 Tl at 3.41 Å
Te ×2; neighbours 3 Cu at 2.62–2.66 Å, 1 Ti at 2.68 Å, 2 Tl at 3.48 Å
Te ×2; neighbours 3 Ti at 2.83 Å, 2 Tl at 3.29 Å
Volume 158.2 Å³ per formula unit, formation energy -0.542 eV/atom